Oxides of Nb (calculated, machine-learned potential, ±3 kJ/mol per atom of the compound)

- NbO: O per Nb 1.00, formation energy per Nb -426 kJ/mol, formation energy per O -426 kJ/mol
- Nb4O5: O per Nb 1.25, formation energy per Nb -516 kJ/mol, formation energy per O -413 kJ/mol
- NbO2: O per Nb 2.00, formation energy per Nb -796 kJ/mol, formation energy per O -398 kJ/mol
- Nb2O5: O per Nb 2.50, formation energy per Nb -959 kJ/mol, formation energy per O -384 kJ/mol

2 Nb4O5 + 3 O2 -> 8 NbO2: -2243 ± 50 kJ/mol, or -374 per O
4 NbO2 + O2 -> 2 Nb2O5: -653 ± 30 kJ/mol, or -327 per O